## Lowest-energy products of mixtures of solids, 0 K (calculated, machine-learned potential)

CaCl2 + TlCl3: no products of lower energy found

FeCl2 + Sr ⟶ Fe + SrCl2
Formation energies (eV): FeCl2 -3.58; Sr 0.00; Fe 0.00; SrCl2 -8.68.
ΔE = 1×(0.00) + 1×(-8.68) − 1×(-3.58) − 1×(0.00) = -5.10 ± 0.08 eV

CeO2 + Fe: no products of lower energy found

NaBr + Pd: no products of lower energy found
Ga2Se3 + Li2Se = 2 LiGaSe2   -0.61 ± 0.2 eV